# Relaxed crystal structure (computed, ±3 kJ/mol per atom)

### TaS3
Space group P2_1/m (No. 11), 24 atoms in the conventional cell
Cell: a = 9.472 Å, b = 3.335 Å, c = 14.654 Å, β = 107.52 °
Ta ×2 at 0.4756 0.7500 0.6187; neighbours 8 S at 2.49–2.57 Å
Ta ×2 at 0.1038 0.7500 0.2971; neighbours 8 S at 2.46–2.84 Å
Ta ×2 at 0.1629 0.7500 0.9599; neighbours 8 S at 2.48–2.58 Å
S ×2 at 0.3716 0.7500 0.4355; neighbours 4 Ta at 2.49–2.73 Å
S ×2 at 0.7299 0.7500 0.3989; neighbours 1 S at 2.10 Å, 2 Ta at 2.52 Å
S ×2 at 0.5666 0.7500 0.2647; neighbours 1 S at 2.10 Å, 2 Ta at 2.50 Å
S ×2 at 0.9174 0.7500 0.5842; neighbours 2 Ta at 2.46 Å
S ×2 at 0.0983 0.7500 0.7770; neighbours 3 Ta at 2.52–2.56 Å
S ×2 at 0.7290 0.7500 0.7472; neighbours 3 Ta at 2.52–2.57 Å
S ×2 at 0.6566 0.7500 0.0678; neighbours 1 S at 2.07 Å, 2 Ta at 2.51 Å
S ×2 at 0.0389 0.7500 0.0947; neighbours 4 Ta at 2.48–2.84 Å
S ×2 at 0.6715 0.7500 0.9295; neighbours 1 S at 2.07 Å, 2 Ta at 2.52 Å
Volume 73.6 Å³ per formula unit, formation energy −364 kJ/mol